Crystal structure (calculated, machine-learned potential, ±1.2 kcal/mol per atom)

### Mn4SnN4
Space group P-1 (No. 2), 18 atoms in the conventional cell
Cell: a = 5.714 Å, b = 6.167 Å, c = 7.673 Å, α = 78.84 °, β = 78.91 °, γ = 62.42 °
Mn ×2 at 0.0966 0.6312 0.3395; neighbours 4 N at 2.09–2.11 Å
Mn ×2 at 0.7533 0.0016 0.9991; neighbours 4 N at 1.99 Å, 3 Mn at 2.75–2.81 Å
Mn ×2 at 0.8975 0.8783 0.6552; neighbours 5 N at 2.00–2.18 Å, 1 Mn at 2.75 Å
Mn ×2 at 0.3995 0.8768 0.6570; neighbours 5 N at 1.95–2.42 Å, 1 Mn at 2.75 Å
Sn ×2 at 0.3775 0.3955 0.7191; neighbours 4 N at 2.32–2.48 Å
N ×2 at 0.7462 0.2401 0.4984; neighbours 4 Mn at 1.98–2.18 Å, 2 Sn at 2.37–2.42 Å
N ×2 at 0.9610 0.9796 0.1882; neighbours 5 Mn at 1.99–2.10 Å
N ×2 at 0.5575 0.9769 0.8209; neighbours 4 Mn at 1.99 Å, 1 Sn at 2.32 Å
N ×2 at 0.7525 0.7265 0.5235; neighbours 5 Mn at 1.95–2.42 Å, 1 Sn at 2.48 Å
Volume 116.7 Å³ per formula unit, formation energy -18 kcal/mol